## Ca4Mn3TiO12 polymorphs (computed, from a machine-learned potential, ±7 meV/atom)

a) P4/mmm, 211.4 Å³ per formula unit, relative energy 56 meV/atom
   Ca: 12 O at 2.61–2.69 Å
   Ti: 6 O at 1.88–1.91 Å
   Mn: 6 O at 1.84–1.88 Å
   O: 0 to 2 Mn at 1.84–1.88 Å, 0 to 2 Ti at 1.88–1.91 Å, 4 Ca at 2.61–2.69 Å
b) Pm, 209.0 Å³ per formula unit, relative energy 0 meV/atom
   Ca: 10 to 12 O at 2.30–3.15 Å
   Ti: 6 O at 1.91–1.96 Å
   Mn: 6 O at 1.86–1.92 Å
   O: 0 to 2 Ti at 1.91–1.96 Å, 3 to 4 Ca at 2.30–3.15 Å, 0 to 2 Mn at 1.86–1.92 Å

* * *

## Ca8Mn5Ti3O22 polymorphs (±20 kJ/mol)

a) P1, 440.2 Å³ per formula unit, relative energy 32.0 kJ/mol; a = 7.546 Å, b = 7.565 Å, c = 7.714 Å, α = 91.4 °, β = 90.3 °, γ = 90.4 °
   Ca: 8 to 10 O at 2.23–3.13 Å
   Ti: 5 to 6 O at 1.80–2.18 Å
   Mn: 5 to 6 O at 1.84–2.25 Å
   O: 0 to 2 Ti at 1.80–2.18 Å, 2 to 4 Ca at 2.23–3.13 Å, 0 to 2 Mn at 1.84–2.25 Å
b) P1, 443.0 Å³ per formula unit, relative energy 0.0 kJ/mol; a = 10.690 Å, b = 10.767 Å, c = 15.396 Å, α = 89.7 °, β = 89.6 °, γ = 89.2 °
   Ca: 7 to 12 O at 2.22–3.14 Å
   Ti: 4 to 6 O at 1.75–2.26 Å
   Mn: 4 to 6 O at 1.79–2.50 Å
   O: 0 to 2 Ti at 1.75–2.26 Å, 2 to 4 Ca at 2.22–3.14 Å, 0 to 2 Mn at 1.79–2.50 Å

* * *

## Ca8Mn7TiO21 polymorphs

A) Pm, 435.5 Å³ per formula unit, relative energy 12.1 kJ/mol; a = 7.497 Å, b = 7.637 Å, c = 7.606 Å, β = 90.5 °
   Ca: 7 to 10 O at 2.29–3.13 Å
   Ti: 4 O at 1.78–1.80 Å
   Mn: 5 to 6 O at 1.87–2.33 Å
   O: 0 to 1 Ti at 1.78–1.80 Å, 1 to 2 Mn at 1.87–2.33 Å, 2 to 4 Ca at 2.29–3.13 Å

B) P1, 437.6 Å³ per formula unit, relative energy 0.0 kJ/mol; a = 10.774 Å, b = 10.775 Å, c = 15.082 Å, α = 90.0 °, β = 90.6 °, γ = 91.0 °
   Ca: 7 to 11 O at 2.23–3.14 Å
   Ti: 4 to 6 O at 1.75–2.26 Å
   Mn: 4 to 6 O at 1.79–2.55 Å
   O: 0 to 2 Mn at 1.79–2.55 Å, 2 to 4 Ca at 2.23–3.14 Å, 0 to 2 Ti at 1.75–2.26 Å